Crystal structures (computed, ±5 kJ/mol per atom)

### Na2Sc4Si3Ge4S9O48
Space group P1 (No. 1), 210 atoms in the conventional cell
Cell: a = 8.403 Å, b = 14.348 Å, c = 22.266 Å, α = 90.91 °, β = 90.87 °, γ = 90.23 °
Na: neighbours 5 to 8 O at 2.23–3.04 Å
Sc: neighbours 6 O at 1.86–2.25 Å
Si: neighbours 4 O at 1.57–1.68 Å
Ge: neighbours 4 to 6 O at 1.69–2.20 Å
S: neighbours 4 O at 1.43–1.53 Å
O: neighbours 0 to 1 Si at 1.57–1.68 Å, 0 to 1 Sc at 1.86–2.25 Å, 0 to 1 Na at 2.23–3.04 Å, 0 to 1 Ge at 1.69–2.20 Å, 0 to 1 S at 1.43–1.53 Å
Volume 894.6 Å³ per formula unit, formation energy −14572 kJ/mol

### CaNiFeP2O9
Space group Pnma (No. 62), 56 atoms in the conventional cell
Cell: a = 13.916 Å, b = 6.336 Å, c = 7.251 Å
Ca ×4 at 0.2152 0.2500 0.6160; neighbours 7 O at 2.30–2.76 Å
Fe ×4 at 0.1201 0.2500 0.1506; neighbours 6 O at 1.89–2.19 Å
Ni ×4 at 0.0000 0.0000 0.5000; neighbours 6 O at 1.91–2.06 Å
P ×4 at 0.0683 0.7500 0.1349; neighbours 4 O at 1.50–1.53 Å
P ×4 at 0.3141 0.2500 0.1109; neighbours 4 O at 1.53 Å
O ×8 at 0.6231 0.5511 0.8919; neighbours 1 P at 1.53 Å, 1 Ni at 1.91 Å, 1 Ca at 2.30 Å
O ×4 at 0.5158 0.7500 0.1793; neighbours 1 P at 1.53 Å, 2 Ni at 2.06 Å
O ×4 at 0.0566 0.2500 0.3873; neighbours 1 Fe at 1.93 Å, 2 Ni at 1.95 Å, 1 Ca at 2.76 Å
O ×4 at 0.2518 0.2500 0.2864; neighbours 1 P at 1.54 Å, 1 Fe at 2.08 Å, 1 Ca at 2.44 Å
O ×8 at 0.6362 0.9407 0.3719; neighbours 1 P at 1.53 Å, 1 Fe at 1.98 Å, 1 Ca at 2.40 Å
O ×4 at 0.7393 0.2500 0.5456; neighbours 1 P at 1.54 Å, 1 Fe at 2.19 Å, 1 Ca at 2.48 Å
O ×4 at 0.5025 0.2500 0.4787; neighbours 1 P at 1.50 Å, 1 Fe at 1.89 Å
Volume 159.8 Å³ per formula unit, formation energy −3158 kJ/mol

### Cd4CN4
Space group P2_1/c (No. 14), 36 atoms in the conventional cell
Cell: a = 3.483 Å, b = 13.360 Å, c = 11.020 Å, β = 92.04 °
Cd ×4 at 0.7400 0.8351 0.3408; neighbours 4 N at 2.26–2.39 Å
Cd ×4 at 0.7629 0.9499 0.5989; neighbours 4 N at 2.22–2.49 Å
Cd ×4 at 0.6985 0.1242 0.1552; neighbours 4 N at 2.24–2.42 Å
Cd ×4 at 0.7331 0.2345 0.4011; neighbours 4 N at 2.25–2.40 Å
C ×4 at 0.8461 0.9142 0.0951; neighbours 2 N at 1.22–1.24 Å
N ×4 at 0.7555 0.8117 0.7277; neighbours 6 Cd at 2.25–2.42 Å
N ×4 at 0.7504 0.1099 0.5445; neighbours 6 Cd at 2.22–2.49 Å
N ×4 at 0.7299 0.9582 0.1837; neighbours 1 C at 1.22 Å, 2 Cd at 2.24–2.39 Å
N ×4 at 0.9427 0.8616 0.0086; neighbours 1 C at 1.24 Å, 2 Cd at 2.24 Å
Volume 128.1 Å³ per formula unit, formation energy 314 kJ/mol

### Co8C24S3O21
Space group Cc (No. 9), 224 atoms in the conventional cell
Cell: a = 9.023 Å, b = 15.533 Å, c = 24.890 Å, β = 95.84 °
Co ×4 at 0.1882 0.8995 0.9426; neighbours 4 C at 1.80–1.91 Å, 2 Co at 2.45 Å
Co ×4 at 0.5446 0.2913 0.9867; neighbours 4 C at 1.79–1.91 Å, 2 Co at 2.45 Å
Co ×4 at 0.3958 0.0361 0.6065; neighbours 3 C at 1.78–1.93 Å, 2 S at 2.19–2.29 Å, 1 Co at 2.43 Å
Co ×4 at 0.4969 0.5550 0.4998; neighbours 4 C at 1.79–1.91 Å, 2 Co at 2.45 Å
Co ×4 at 0.8146 0.8970 0.2550; neighbours 4 C at 1.82–1.92 Å, 2 Co at 2.48 Å
Co ×4 at 0.4430 0.8117 0.0948; neighbours 3 C at 1.78–1.93 Å, 2 S at 2.19–2.28 Å, 1 Co at 2.43 Å
Co ×4 at 0.5549 0.9453 0.2634; neighbours 4 C at 1.78–2.14 Å, 1 S at 2.33 Å, 2 Co at 2.41–2.49 Å
Co ×4 at 0.6041 0.7942 0.2519; neighbours 4 C at 1.78–2.15 Å, 1 S at 2.33 Å, 2 Co at 2.41–2.48 Å
C ×4 at 0.5605 0.8180 0.0418; neighbours 1 O at 1.14 Å, 1 Co at 1.78 Å
C ×4 at 0.4228 0.2538 0.7490; neighbours 1 O at 1.14 Å, 1 Co at 1.79 Å
C ×4 at 0.2148 0.7959 0.7754; neighbours 1 O at 1.14 Å, 1 Co at 1.78 Å
C ×4 at 0.1742 0.8792 0.0177; neighbours 1 C at 1.42 Å, 3 Co at 1.91 Å
C ×4 at 0.2874 0.9994 0.9385; neighbours 1 O at 1.14 Å, 1 Co at 1.80 Å
C ×4 at 0.4362 0.6824 0.7283; neighbours 1 O at 1.14 Å, 1 Co at 1.82 Å
C ×4 at 0.6580 0.1061 0.6969; neighbours 2 S at 1.74 Å, 3 Co at 1.92–2.15 Å
C ×4 at 0.3897 0.3003 0.5921; neighbours 1 O at 1.14 Å, 1 Co at 1.80 Å
C ×4 at 0.5852 0.1428 0.8159; neighbours 1 O at 1.17 Å, 2 Co at 1.89 Å
C ×4 at 0.0578 0.9451 0.5031; neighbours 1 O at 1.14 Å, 1 Co at 1.79 Å
C ×4 at 0.8948 0.8965 0.3259; neighbours 1 O at 1.14 Å, 1 Co at 1.84 Å
C ×4 at 0.8261 0.0433 0.4535; neighbours 1 O at 1.14 Å, 1 Co at 1.84 Å
C ×4 at 0.4758 0.2486 0.0462; neighbours 1 O at 1.14 Å, 1 Co at 1.79 Å
C ×4 at 0.5639 0.5980 0.3804; neighbours 1 O at 1.14 Å, 1 Co at 1.82 Å
C ×4 at 0.6729 0.7939 0.4760; neighbours 1 O at 1.14 Å, 1 Co at 1.80 Å
C ×4 at 0.3365 0.8326 0.9227; neighbours 1 O at 1.14 Å, 1 Co at 1.80 Å
C ×4 at 0.2748 0.1205 0.5654; neighbours 1 C at 1.42 Å, 1 S at 1.75 Å, 2 Co at 1.93 Å
C ×4 at 0.8995 0.9952 0.2330; neighbours 1 O at 1.14 Å, 1 Co at 1.82 Å
C ×4 at 0.6051 0.0434 0.2993; neighbours 1 O at 1.14 Å, 1 Co at 1.80 Å
C ×4 at 0.9235 0.0627 0.5639; neighbours 1 O at 1.14 Å, 1 Co at 1.79 Å
C ×4 at 0.2764 0.9463 0.6181; neighbours 1 O at 1.14 Å, 1 Co at 1.80 Å
C ×4 at 0.5073 0.0055 0.0576; neighbours 1 O at 1.14 Å, 1 Co at 1.78 Å
C ×4 at 0.3581 0.9475 0.2664; neighbours 1 O at 1.14 Å, 1 Co at 1.78 Å
C ×4 at 0.3905 0.2668 0.9342; neighbours 1 O at 1.14 Å, 1 Co at 1.85 Å
S ×4 at 0.6375 0.2012 0.6603; neighbours 1 C at 1.74 Å, 2 Co at 2.28–2.33 Å
S ×4 at 0.2538 0.8618 0.1335; neighbours 1 C at 1.75 Å, 2 Co at 2.19 Å
S ×4 at 0.5768 0.9910 0.1754; neighbours 1 C at 1.74 Å, 2 Co at 2.29–2.33 Å
O ×4 at 0.2860 0.8533 0.7908; neighbours 1 C at 1.14 Å
O ×4 at 0.7588 0.1542 0.9701; neighbours 1 C at 1.14 Å
O ×4 at 0.4364 0.2202 0.0846; neighbours 1 C at 1.14 Å
O ×4 at 0.1947 0.1062 0.1273; neighbours 1 C at 1.14 Å
O ×4 at 0.2953 0.7475 0.4020; neighbours 1 C at 1.14 Å
O ×4 at 0.7186 0.9648 0.9259; neighbours 1 C at 1.14 Å
O ×4 at 0.5981 0.3754 0.5050; neighbours 1 C at 1.14 Å
O ×4 at 0.5837 0.1543 0.8624; neighbours 1 C at 1.17 Å
O ×4 at 0.8508 0.8700 0.5922; neighbours 1 C at 1.14 Å
O ×4 at 0.8806 0.9320 0.1053; neighbours 1 C at 1.14 Å
O ×4 at 0.3076 0.7161 0.2479; neighbours 1 C at 1.14 Å
O ×4 at 0.4837 0.4030 0.8419; neighbours 1 C at 1.14 Å
O ×4 at 0.3505 0.9379 0.4340; neighbours 1 C at 1.14 Å
O ×4 at 0.6333 0.8931 0.8207; neighbours 1 C at 1.14 Å
O ×4 at 0.4565 0.4466 0.7166; neighbours 1 C at 1.14 Å
O ×4 at 0.5814 0.9676 0.5271; neighbours 1 C at 1.14 Å
O ×4 at 0.6371 0.8224 0.0082; neighbours 1 C at 1.14 Å
O ×4 at 0.5100 0.7321 0.7107; neighbours 1 C at 1.14 Å
O ×4 at 0.4294 0.7920 0.9080; neighbours 1 C at 1.14 Å
O ×4 at 0.2328 0.9470 0.2697; neighbours 1 C at 1.14 Å
O ×4 at 0.4469 0.6026 0.8695; neighbours 1 C at 1.14 Å
Volume 867.6 Å³ per formula unit, formation energy −3187 kJ/mol

### HfNi4As2
Space group P4_2/mnm (No. 136), 14 atoms in the conventional cell
Cell: a = 7.020 Å, c = 3.714 Å
Hf ×2 at 0.5000 0.5000 0.0000; neighbours 6 As at 2.82 Å, 12 Ni at 3.08–3.11 Å, 2 Hf at 3.71 Å
Ni ×8 at 0.1567 0.5904 0.5000; neighbours 3 As at 2.33 Å, 6 Ni at 2.51–2.58 Å, 3 Hf at 3.08–3.11 Å
As ×4 at 0.7158 0.7158 0.5000; neighbours 6 Ni at 2.33 Å, 3 Hf at 2.82 Å
Volume 91.5 Å³ per formula unit, formation energy −407 kJ/mol
Same arrangement of atoms: DyNi4As2, ZrFe4P2, TmNi4P2, TmNi4As2

### Ag2CdIn
Space group I-4m2 (No. 119), 8 atoms in the conventional cell
Cell: a = 4.157 Å, c = 8.639 Å
Cd ×2 at 0.5000 0.5000 0.0000; neighbours 8 Ag at 2.94–3.00 Å, 4 In at 3.00 Å
In ×2 at 0.0000 0.5000 0.2500; neighbours 8 Ag at 2.94–3.00 Å, 4 Cd at 3.00 Å
Ag ×2 at 0.5000 0.0000 0.2500; neighbours 4 In at 2.94 Å, 4 Ag at 3.00 Å, 4 Cd at 3.00 Å
Ag ×2 at 0.0000 0.0000 0.0000; neighbours 4 Cd at 2.94 Å, 4 In at 3.00 Å, 4 Ag at 3.00 Å
Volume 74.7 Å³ per formula unit, formation energy −24 kJ/mol
Same arrangement of atoms: RuOs2Sn, LiMgPt2, NiAu2Zn, MgPt2Sn

* * *

Crystal structures (±1.2 kcal/mol per atom)

Fe2AsO4F
Space group Cc (No. 9), 64 atoms in the conventional cell
Cell: a = 13.153 Å, b = 6.593 Å, c = 10.011 Å, β = 116.75 °
Fe ×4 at 0.9424 0.2603 0.9825; neighbours 4 O at 2.09–2.13 Å, 2 F at 2.12–2.21 Å
Fe ×4 at 0.5585 0.7866 0.5157; neighbours 1 F at 1.98 Å, 4 O at 2.08–2.12 Å
Fe ×4 at 0.3492 0.6040 0.6332; neighbours 4 O at 2.06–2.14 Å, 2 F at 2.11–2.15 Å
Fe ×4 at 0.6631 0.6115 0.8738; neighbours 1 F at 1.99 Å, 4 O at 2.05–2.08 Å
As ×4 at 0.8260 0.5975 0.6936; neighbours 4 O at 1.67 Å
As ×4 at 0.6733 0.1066 0.8071; neighbours 4 O at 1.67 Å
O ×4 at 0.9241 0.5386 0.8665; neighbours 1 As at 1.67 Å, 2 Fe at 2.08–2.13 Å
O ×4 at 0.5696 0.0496 0.6355; neighbours 1 As at 1.69 Å, 2 Fe at 2.08–2.10 Å
O ×4 at 0.7026 0.6579 0.6972; neighbours 1 As at 1.69 Å, 2 Fe at 2.08–2.12 Å
O ×4 at 0.7931 0.1620 0.7953; neighbours 1 As at 1.67 Å, 2 Fe at 2.10–2.12 Å
O ×4 at 0.3077 0.9054 0.5735; neighbours 1 As at 1.69 Å, 2 Fe at 2.05–2.08 Å
O ×4 at 0.6948 0.9174 0.9296; neighbours 1 As at 1.68 Å, 2 Fe at 2.08–2.14 Å
O ×4 at 0.3719 0.2949 0.6288; neighbours 1 As at 1.68 Å, 2 Fe at 2.06–2.09 Å
O ×4 at 0.6314 0.3047 0.8771; neighbours 1 As at 1.69 Å, 2 Fe at 2.07–2.10 Å
F ×4 at 0.5016 0.6539 0.8296; neighbours 3 Fe at 1.99–2.12 Å
F ×4 at 0.4647 0.5667 0.5371; neighbours 3 Fe at 1.98–2.21 Å
Volume 96.9 Å³ per formula unit, formation energy -322 kcal/mol

V2P2O7
Space group C2/m (No. 12), 22 atoms in the conventional cell
Cell: a = 6.529 Å, b = 8.423 Å, c = 4.493 Å, β = 101.00 °
V ×4 at 0.5000 0.8139 0.5000; neighbours 6 O at 2.10–2.21 Å
P ×4 at 0.2195 0.0000 0.9102; neighbours 4 O at 1.52–1.56 Å
O ×2 at 0.5000 0.5000 0.0000; neighbours 2 P at 1.56 Å
O ×4 at 0.3704 0.0000 0.2121; neighbours 1 P at 1.52 Å, 2 V at 2.10 Å
O ×8 at 0.2317 0.1504 0.7278; neighbours 1 P at 1.52 Å, 2 V at 2.15–2.21 Å
Volume 121.3 Å³ per formula unit, formation energy -628 kcal/mol

KLiH3PO3F
Space group P-1 (No. 2), 40 atoms in the conventional cell
Cell: a = 5.269 Å, b = 7.718 Å, c = 12.759 Å, α = 89.01 °, β = 85.78 °, γ = 88.30 °
K ×2 at 0.8005 0.2418 0.8566; neighbours 1 F at 2.69 Å, 5 O at 2.70–3.52 Å, 2 H at 2.87 Å
K ×2 at 0.7154 0.7363 0.6403; neighbours 1 F at 2.66 Å, 5 O at 2.68–3.46 Å, 2 H at 2.76–2.85 Å
Li ×2 at 0.1251 0.0553 0.5851; neighbours 4 O at 1.83–2.26 Å
Li ×2 at 0.3739 0.5625 0.9163; neighbours 4 O at 1.83–2.22 Å
P ×2 at 0.6874 0.2005 0.5733; neighbours 3 O at 1.50–1.51 Å, 1 F at 1.59 Å
P ×2 at 0.7991 0.7038 0.9297; neighbours 3 O at 1.50–1.51 Å, 1 F at 1.59 Å
H ×2 at 0.3234 0.1035 0.7809
H ×2 at 0.2101 0.7961 0.7054; neighbours 2 K at 2.76–2.85 Å
H ×2 at 0.2114 0.8009 0.7636
H ×2 at 0.2164 0.4146 0.6988
H ×2 at 0.3087 0.0951 0.8392; neighbours 2 K at 2.87 Å
H ×2 at 0.1513 0.4782 0.7359
O ×2 at 0.3682 0.3335 0.9714; neighbours 1 P at 1.51 Å, 2 Li at 1.89–2.22 Å, 2 K at 2.70–3.52 Å
O ×2 at 0.1478 0.8293 0.5275; neighbours 1 P at 1.51 Å, 2 Li at 1.90–2.26 Å, 2 K at 2.71–3.46 Å
O ×2 at 0.7984 0.1024 0.6634; neighbours 1 P at 1.51 Å, 1 Li at 1.95 Å, 2 K at 2.71–2.90 Å
O ×2 at 0.7036 0.6105 0.8377; neighbours 1 P at 1.51 Å, 1 Li at 1.98 Å, 2 K at 2.68–2.89 Å
O ×2 at 0.4073 0.1871 0.5643; neighbours 1 P at 1.50 Å, 1 Li at 1.83 Å, 1 K at 2.79 Å
O ×2 at 0.0793 0.6925 0.9417; neighbours 1 P at 1.50 Å, 1 Li at 1.83 Å, 1 K at 2.75 Å
F ×2 at 0.7223 0.3993 0.5984; neighbours 1 P at 1.59 Å, 1 K at 2.66 Å
F ×2 at 0.7442 0.9038 0.9052; neighbours 1 P at 1.59 Å, 1 K at 2.69 Å
Volume 129.3 Å³ per formula unit, formation energy -433 kcal/mol